Crystal structure (calculated, machine-learned potential, ±0.03 eV per atom)

Cr2P3O12
Space group P-1 (No. 2), 34 atoms in the conventional cell
Cell: a = 8.083 Å, b = 8.136 Å, c = 8.414 Å, α = 61.92 °, β = 62.83 °, γ = 60.68 °
Cr ×2 at 0.1315 0.6403 0.0851; neighbours 6 O at 1.74–1.93 Å
Cr ×2 at 0.3613 0.8590 0.4319; neighbours 6 O at 1.84–1.94 Å
P ×2 at 0.9705 0.7517 0.7414; neighbours 4 O at 1.51–1.59 Å
P ×2 at 0.7538 0.9637 0.2522; neighbours 4 O at 1.50–1.54 Å
P ×2 at 0.4756 0.5228 0.2501; neighbours 4 O at 1.50–1.59 Å
O ×2 at 0.1726 0.7297 0.5963; neighbours 1 P at 1.51 Å, 1 Cr at 1.90 Å
O ×2 at 0.0049 0.6818 0.9383; neighbours 1 P at 1.59 Å, 1 Cr at 1.76 Å
O ×2 at 0.5442 0.9841 0.2766; neighbours 1 P at 1.54 Å, 1 Cr at 1.84 Å
O ×2 at 0.1043 0.3945 0.2431; neighbours 1 P at 1.51 Å, 1 Cr at 1.86 Å
O ×2 at 0.7651 0.9742 0.4244; neighbours 1 P at 1.54 Å, 1 Cr at 1.85 Å
O ×2 at 0.8198 0.9592 0.7198; neighbours 1 P at 1.51 Å, 1 Cr at 1.94 Å
O ×2 at 0.4770 0.6759 0.3033; neighbours 1 P at 1.51 Å, 1 Cr at 1.87 Å
O ×2 at 0.5262 0.6729 0.5950; neighbours 1 P at 1.51 Å, 1 Cr at 1.92 Å
O ×2 at 0.6289 0.5092 0.0641; neighbours 1 P at 1.50 Å, 1 Cr at 1.93 Å
O ×2 at 0.8167 0.1194 0.0739; neighbours 1 P at 1.50 Å, 1 Cr at 1.90 Å
O ×2 at 0.7331 0.3916 0.7841; neighbours 1 P at 1.59 Å, 1 Cr at 1.74 Å
O ×2 at 0.8947 0.7544 0.2421; neighbours 1 P at 1.53 Å, 1 Cr at 1.84 Å
Volume 203.4 Å³ per formula unit, formation energy -35.91 eV per formula unit